Crystal structures (calculated, ±0.03 eV per atom)

### MoW3Te4Se2S2
Space group P3m1 (No. 156), 12 atoms in the conventional cell
Cell: a = 3.354 Å, c = 35.066 Å
Te ×1 at 0.0000 0.0000 0.7065; neighbours 3 W at 2.69 Å
Te ×1 at 0.3333 0.6667 0.0420; neighbours 3 Mo at 2.69 Å
Te ×1 at 0.3333 0.6667 0.1482; neighbours 3 Mo at 2.69 Å
Te ×1 at 0.0000 0.0000 0.5999; neighbours 3 W at 2.69 Å
Mo ×1 at 0.0000 0.0000 0.0950; neighbours 6 Te at 2.69 Å, 6 Mo at 3.35 Å
W ×1 at 0.0000 0.0000 0.4658; neighbours 6 S at 2.45 Å
W ×1 at 0.3333 0.6667 0.2888; neighbours 6 Se at 2.54 Å
W ×1 at 0.3333 0.6667 0.6532; neighbours 6 Te at 2.69 Å, 6 W at 3.35 Å
Se ×1 at 0.0000 0.0000 0.3357; neighbours 3 W at 2.54 Å
Se ×1 at 0.0000 0.0000 0.2419; neighbours 3 W at 2.54 Å
S ×1 at 0.3333 0.6667 0.4229; neighbours 3 W at 2.45 Å
S ×1 at 0.3333 0.6667 0.5087; neighbours 3 W at 2.45 Å
Volume 341.6 Å³ per formula unit, formation energy -5.00 eV per formula unit

---

### Mo3WTe2Se4S2
Space group P3m1 (No. 156), 12 atoms in the conventional cell
Cell: a = 3.296 Å, c = 34.619 Å
Te ×1 at 0.0000 0.0000 0.7130; neighbours 3 Mo at 2.68 Å, 6 Te at 3.30 Å
Te ×1 at 0.0000 0.0000 0.6040; neighbours 3 Mo at 2.68 Å, 6 Te at 3.30 Å
Mo ×1 at 0.0000 0.0000 0.1013; neighbours 6 Se at 2.52 Å
Mo ×1 at 0.0000 0.0000 0.4617; neighbours 6 Se at 2.52 Å
Mo ×1 at 0.3333 0.6667 0.6586; neighbours 6 Te at 2.68 Å, 6 Mo at 3.30 Å
W ×1 at 0.3333 0.6667 0.2814; neighbours 6 S at 2.44 Å
Se ×1 at 0.3333 0.6667 0.0534; neighbours 3 Mo at 2.52 Å
Se ×1 at 0.3333 0.6667 0.4137; neighbours 3 Mo at 2.52 Å
Se ×1 at 0.3333 0.6667 0.1492; neighbours 3 Mo at 2.52 Å
Se ×1 at 0.3333 0.6667 0.5096; neighbours 3 Mo at 2.52 Å
S ×1 at 0.0000 0.0000 0.3254; neighbours 3 W at 2.44 Å
S ×1 at 0.0000 0.0000 0.2374; neighbours 3 W at 2.44 Å
Volume 325.6 Å³ per formula unit, formation energy -7.50 eV per formula unit

---

### MoWTeSe2S
Space group P3m1 (No. 156), 12 atoms in the conventional cell
Cell: a = 3.300 Å, c = 34.618 Å
Te ×1 at 0.3333 0.6667 0.7134; neighbours 3 W at 2.68 Å, 6 Te at 3.30 Å
Te ×1 at 0.3333 0.6667 0.6041; neighbours 3 W at 2.69 Å, 6 Te at 3.30 Å
Mo ×1 at 0.3333 0.6667 0.1017; neighbours 6 Se at 2.52 Å
Mo ×1 at 0.6667 0.3333 0.2813; neighbours 6 S at 2.44 Å
W ×1 at 0.3333 0.6667 0.4611; neighbours 6 Se at 2.53 Å
W ×1 at 0.6667 0.3333 0.6589; neighbours 6 Te at 2.68 Å, 6 W at 3.30 Å
Se ×1 at 0.6667 0.3333 0.0539; neighbours 3 Mo at 2.52 Å
Se ×1 at 0.6667 0.3333 0.4130; neighbours 3 W at 2.53 Å
Se ×1 at 0.6667 0.3333 0.1496; neighbours 3 Mo at 2.53 Å
Se ×1 at 0.6667 0.3333 0.5092; neighbours 3 W at 2.53 Å
S ×1 at 0.3333 0.6667 0.3251; neighbours 3 Mo at 2.44 Å
S ×1 at 0.3333 0.6667 0.2375; neighbours 3 Mo at 2.44 Å
Volume 163.3 Å³ per formula unit, formation energy -3.34 eV per formula unit